Reactions of GeO2 with oxides of the alkali metals (computed, machine-learned potential, ±20 kJ/mol)

Li: reaction Li2O + 4 GeO2 → Li2Ge4O9; energy per formula unit of product -102 kJ/mol; change in volume 26.7 %. Na: reaction Na2O + 4 GeO2 → Na2Ge4O9; energy per formula unit of product -225 kJ/mol; change in volume 16.9 %. K: reaction K2O + 4 GeO2 → K2Ge4O9; energy per formula unit of product -349 kJ/mol; change in volume 12.6 %. Rb: reaction Rb2O + 4 GeO2 → Rb2Ge4O9; energy per formula unit of product -361 kJ/mol; change in volume 11.2 %.